Crystal structures (computed, ±5 kJ/mol per atom)

MgGa3
Space group Imm2 (No. 44), 8 atoms in the conventional cell
Cell: a = 3.149 Å, b = 9.607 Å, c = 4.879 Å
Mg ×2; neighbours 10 Ga at 2.90–2.98 Å, 2 Mg at 3.15 Å
Ga ×2; neighbours 4 Mg at 2.90 Å, 6 Ga at 2.93–2.96 Å
Ga ×4; neighbours 7 Ga at 2.90–2.96 Å, 3 Mg at 2.92–2.98 Å
Volume 73.8 Å³ per formula unit, formation energy -19 kJ/mol

---

C3AsOF6
Space group P1 (No. 1), 22 atoms in the conventional cell
Cell: a = 5.492 Å, b = 6.475 Å, c = 9.579 Å, α = 102.38 °, β = 103.28 °, γ = 97.34 °
As ×1; neighbours 5 F at 1.66–1.71 Å
As ×1; neighbours 5 F at 1.70–1.75 Å, 1 C at 2.02 Å
C ×1; neighbours 3 C at 1.37–1.49 Å
C ×1; neighbours 1 F at 1.30 Å, 1 C at 1.37 Å, 1 As at 2.02 Å
C ×1; neighbours 1 O at 1.17 Å, 1 F at 1.33 Å, 1 C at 1.49 Å
C ×1; neighbours 1 O at 1.12 Å, 1 C at 1.40 Å
C ×1; neighbours 1 C at 1.31 Å
C ×1; neighbours 1 C at 1.31 Å
O ×1; neighbours 1 C at 1.17 Å
O ×1; neighbours 1 C at 1.12 Å
F ×1; neighbours 1 As at 1.67 Å
F ×1; neighbours 1 As at 1.71 Å
F ×1; neighbours 1 As at 1.66 Å
F ×1; neighbours 1 C at 1.33 Å
F ×1; neighbours 1 As at 1.69 Å
F ×1; neighbours 1 As at 1.67 Å
F ×1; neighbours 1 As at 1.71 Å
F ×1; neighbours 1 As at 1.70 Å
F ×1; neighbours 1 C at 1.30 Å
F ×1; neighbours 1 As at 1.75 Å
F ×1; neighbours 1 As at 1.75 Å
F ×1; neighbours 1 As at 1.73 Å
Volume 159.1 Å³ per formula unit, formation energy -1127 kJ/mol

---

Na2LaPS2O7
Space group P2_1/c (No. 14), 52 atoms in the conventional cell
Cell: a = 15.535 Å, b = 5.506 Å, c = 9.107 Å, β = 92.01 °
Na ×2; neighbours 6 O at 2.32–2.70 Å
Na ×4; neighbours 6 O at 2.25–2.68 Å, 1 S at 2.89 Å
Na ×2; neighbours 6 O at 2.29–2.43 Å
La ×4; neighbours 6 O at 2.32–2.72 Å, 3 S at 3.32–3.47 Å
P ×4; neighbours 4 O at 1.52–1.58 Å
S ×4; neighbours 1 S at 1.98 Å, 1 Na at 2.89 Å, 3 La at 3.32–3.47 Å
S ×4; neighbours 3 O at 1.46–1.50 Å, 1 S at 1.98 Å
O ×4; neighbours 1 P at 1.53 Å, 1 La at 2.34 Å, 1 Na at 2.45 Å
O ×4; neighbours 1 P at 1.52 Å, 1 Na at 2.32 Å, 1 La at 2.38 Å
O ×4; neighbours 1 P at 1.58 Å, 1 Na at 2.39 Å, 2 La at 2.57–2.72 Å
O ×4; neighbours 1 S at 1.50 Å, 3 Na at 2.43–2.68 Å, 1 La at 2.66 Å
O ×4; neighbours 1 P at 1.53 Å, 1 La at 2.32 Å, 1 Na at 2.70 Å
O ×4; neighbours 1 S at 1.46 Å, 3 Na at 2.30–2.59 Å
O ×4; neighbours 1 S at 1.46 Å, 2 Na at 2.25–2.29 Å
Volume 194.6 Å³ per formula unit, formation energy -2955 kJ/mol

---

Yb2O3
Space group Ia-3 (No. 206), 80 atoms in the conventional cell
Cell: a = 10.401 Å
Yb ×8; neighbours 6 O at 2.24 Å
Yb ×24; neighbours 6 O at 2.20–2.29 Å
O ×48; neighbours 4 Yb at 2.20–2.29 Å
Volume 70.3 Å³ per formula unit, formation energy -1785 kJ/mol

---

MgCoTi2O7
Space group P2_1/c (No. 14), 88 atoms in the conventional cell
Cell: a = 6.037 Å, b = 14.757 Å, c = 12.264 Å, β = 102.98 °
Mg ×4; neighbours 6 O at 2.07–2.20 Å
Mg ×4; neighbours 5 O at 1.98–2.10 Å
Ti ×4; neighbours 6 O at 1.77–2.72 Å
Ti ×4; neighbours 5 O at 1.74–2.03 Å
Ti ×4; neighbours 6 O at 1.83–2.68 Å
Ti ×4; neighbours 5 O at 1.75–2.28 Å
Co ×4; neighbours 5 O at 1.79–2.06 Å
Co ×4; neighbours 5 O at 1.79–1.90 Å
O ×4; neighbours 1 O at 1.47 Å, 2 Ti at 1.94–2.72 Å, 1 Mg at 2.04 Å
O ×4; neighbours 2 Ti at 1.77–2.65 Å, 2 Mg at 2.02–2.10 Å
O ×4; neighbours 1 Ti at 1.81 Å, 1 Co at 1.84 Å, 1 Mg at 2.07 Å
O ×4; neighbours 2 Ti at 1.79–2.68 Å, 1 Co at 1.94 Å
O ×4; neighbours 1 Co at 1.80 Å, 1 Ti at 1.91 Å, 1 Mg at 2.08 Å
O ×4; neighbours 2 Co at 1.82–1.91 Å, 1 Ti at 1.96 Å
O ×4; neighbours 1 Co at 1.79 Å, 1 Ti at 1.92 Å, 1 Mg at 2.10 Å
O ×4; neighbours 1 Ti at 1.74 Å, 2 Mg at 1.99–2.11 Å
O ×4; neighbours 2 Ti at 1.75–1.90 Å
O ×4; neighbours 2 Ti at 1.83–1.94 Å, 1 Mg at 2.20 Å
O ×4; neighbours 1 Ti at 1.85 Å, 2 Co at 1.90–2.03 Å
O ×4; neighbours 2 Ti at 1.78–2.06 Å, 1 Mg at 2.10 Å
O ×4; neighbours 1 Co at 1.79 Å, 1 Ti at 1.90 Å, 1 Mg at 1.98 Å
O ×4; neighbours 3 Ti at 1.95–2.28 Å, 1 Co at 2.06 Å
Volume 133.1 Å³ per formula unit, formation energy -2583 kJ/mol

---

CrNi
Space group Pm-3m (No. 221), 2 atoms in the conventional cell
Cell: a = 2.898 Å
Cr ×1; neighbours 8 Ni at 2.51 Å, 6 Cr at 2.90 Å
Ni ×1; neighbours 8 Cr at 2.51 Å, 6 Ni at 2.90 Å
Volume 24.3 Å³ per formula unit, formation energy 43 kJ/mol

---

AgPb2Br5
Space group C2/c (No. 15), 32 atoms in the conventional cell
Cell: a = 16.456 Å, b = 7.007 Å, c = 7.938 Å, β = 96.15 °
Ag ×4; neighbours 6 Br at 2.79–2.86 Å
Pb ×8; neighbours 8 Br at 2.90–3.50 Å
Br ×8; neighbours 2 Ag at 2.79–2.86 Å, 3 Pb at 3.04–3.50 Å
Br ×4; neighbours 4 Pb at 3.05–3.24 Å
Br ×8; neighbours 1 Ag at 2.84 Å, 3 Pb at 2.90–3.32 Å
Volume 227.5 Å³ per formula unit, formation energy -624 kJ/mol

---

TiCu2Te3
Space group C2/m (No. 12), 24 atoms in the conventional cell
Cell: a = 19.685 Å, b = 3.967 Å, c = 7.083 Å, β = 95.95 °
Ti ×4; neighbours 6 Te at 2.64–2.98 Å, 3 Cu at 2.80–2.93 Å, 2 Ti at 3.97 Å
Cu ×4; neighbours 4 Te at 2.59–2.66 Å, 2 Cu at 2.59 Å, 1 Ti at 2.80 Å
Cu ×4; neighbours 4 Te at 2.55–2.64 Å, 1 Cu at 2.65 Å, 2 Ti at 2.93 Å
Te ×4; neighbours 3 Cu at 2.60–2.66 Å, 3 Ti at 2.93–2.98 Å
Te ×4; neighbours 3 Cu at 2.57–2.59 Å, 1 Ti at 2.64 Å
Te ×4; neighbours 2 Cu at 2.55–2.64 Å, 2 Ti at 2.75 Å
Volume 137.5 Å³ per formula unit, formation energy -302 kJ/mol


Crystal structure (±3 kJ/mol per atom)

### BaPrCuTe3
Space group Cmcm (No. 63), 24 atoms in the conventional cell
Cell: a = 4.458 Å, b = 14.747 Å, c = 11.554 Å
Ba ×4 at 0.0000 0.2491 0.7500; neighbours 8 Te at 3.43–3.98 Å, 3 Cu at 3.92–4.15 Å, 2 Ba at 4.46 Å, 6 Pr at 4.69–5.18 Å
Pr ×4 at 0.0000 0.5000 0.5000; neighbours 6 Te at 3.08–3.14 Å, 4 Cu at 3.68 Å, 2 Pr at 4.46 Å, 6 Ba at 4.69–5.18 Å
Cu ×4 at 0.5000 0.4679 0.7500; neighbours 4 Te at 2.66–2.71 Å, 4 Pr at 3.68 Å, 3 Ba at 3.92–4.15 Å
Te ×8 at 0.5000 0.3591 0.5660; neighbours 1 Cu at 2.66 Å, 2 Pr at 3.14 Å, 3 Ba at 3.48–3.98 Å
Te ×4 at 0.5000 0.0723 0.7500; neighbours 2 Cu at 2.71 Å, 2 Pr at 3.08 Å, 2 Ba at 3.43 Å
Volume 189.9 Å³ per formula unit, formation energy -874 kJ/mol